# Relaxed crystal structures (computed, from a machine-learned potential, ±5 kJ/mol per atom)

### ErAu4
Space group I4/m (No. 87), 10 atoms in the conventional cell
Cell: a = 6.610 Å, c = 4.156 Å
Er ×2 at 0.5000 0.5000 0.5000
Au ×8 at 0.5979 0.1982 0.0000
Volume 90.8 Å³ per formula unit, formation energy -280 kJ/mol
Same arrangement of atoms: HoAu4, YbAu4, WNi4, ScAu4

### Cs2NpS2O10
Space group P2_1/c (No. 14), 60 atoms in the conventional cell
Cell: a = 10.669 Å, b = 8.929 Å, c = 12.811 Å, β = 120.86 °
Cs ×4 at 0.7690 0.9291 0.2997
Cs ×4 at 0.2932 0.6018 0.5706
Np ×4 at 0.7818 0.4935 0.1425
S ×4 at 0.5236 0.7455 0.9368
S ×4 at 0.0179 0.1823 0.8632
O ×4 at 0.4052 0.3570 0.4685
O ×4 at 0.1012 0.2194 0.3267
O ×4 at 0.5212 0.1990 0.1838
O ×4 at 0.9722 0.9728 0.1746
O ×4 at 0.0709 0.3062 0.4913
O ×4 at 0.1399 0.7798 0.2136
O ×4 at 0.3010 0.4279 0.7814
O ×4 at 0.3770 0.1131 0.5369
O ×4 at 0.8627 0.4164 0.0635
O ×4 at 0.3935 0.8122 0.4406
Volume 261.9 Å³ per formula unit, formation energy -3266 kJ/mol

### Tb2Al
Space group Pnma (No. 62), 12 atoms in the conventional cell
Cell: a = 6.543 Å, b = 5.107 Å, c = 9.347 Å
Tb ×4 at 0.8061 0.7500 0.4243
Tb ×4 at 0.9786 0.7500 0.7878
Al ×4 at 0.2850 0.7500 0.4014
Volume 78.1 Å³ per formula unit, formation energy -98 kJ/mol

### Mg6HfSiO8
Space group C2 (No. 5), 32 atoms in the conventional cell
Cell: a = 6.111 Å, b = 5.833 Å, c = 9.211 Å, β = 94.24 °
Hf ×2 at 0.0000 0.4552 0.0000
Mg ×2 at 0.0000 0.9857 0.5000
Mg ×2 at 0.0000 0.4908 0.5000
Mg ×4 at 0.7713 0.7434 0.7320
Mg ×4 at 0.2202 0.2341 0.2728
Si ×2 at 0.0000 0.0332 0.0000
O ×4 at 0.5310 0.4801 0.7166
O ×4 at 0.0182 0.4957 0.7453
O ×4 at 0.3102 0.3266 0.9692
O ×4 at 0.7468 0.7377 0.5008
Volume 163.7 Å³ per formula unit, formation energy -4123 kJ/mol